## Relaxed crystal structures (calculated, ±5 kJ/mol per atom)

CeCu3Al2
Space group Cmmm (No. 65), 12 atoms in the conventional cell
Cell: a = 5.296 Å, b = 8.845 Å, c = 4.172 Å
Ce ×2 at 0.0000 0.0000 0.0000; neighbours 10 Cu at 2.98–3.37 Å, 8 Al at 3.32 Å, 2 Ce at 4.17 Å
Al ×4 at 0.2500 0.7500 0.5000; neighbours 6 Cu at 2.58 Å, 2 Al at 2.65 Å, 4 Ce at 3.32 Å
Cu ×4 at 0.0000 0.3374 0.0000; neighbours 5 Cu at 2.53–3.07 Å, 4 Al at 2.59 Å, 3 Ce at 2.98–3.01 Å
Cu ×2 at 0.5000 0.0000 0.5000; neighbours 4 Cu at 2.53 Å, 4 Al at 2.58 Å, 4 Ce at 3.37 Å
Volume 97.7 Å³ per formula unit, formation energy -240 kJ/mol

---

CeCu4Al
Space group Cmmm (No. 65), 12 atoms in the conventional cell
Cell: a = 5.149 Å, b = 8.786 Å, c = 4.187 Å
Ce ×2 at 0.0000 0.0000 0.5000; neighbours 14 Cu at 2.92–3.30 Å, 4 Al at 3.32 Å, 6 Ce at 4.19–5.09 Å
Al ×2 at 0.5000 0.0000 0.0000; neighbours 8 Cu at 2.55 Å, 4 Ce at 3.32 Å
Cu ×4 at 0.0000 0.3329 0.5000; neighbours 2 Al at 2.56 Å, 7 Cu at 2.56–2.96 Å, 3 Ce at 2.92–2.96 Å
Cu ×4 at 0.2500 0.7500 0.0000; neighbours 2 Al at 2.55 Å, 6 Cu at 2.56 Å, 4 Ce at 3.30 Å
Volume 94.7 Å³ per formula unit, formation energy -167 kJ/mol

---

CeCuAl3
Space group I4mm (No. 107), 10 atoms in the conventional cell
Cell: a = 4.229 Å, c = 10.595 Å
Ce ×2 at 0.5000 0.5000 0.4848; neighbours 12 Al at 3.15–3.39 Å, 5 Cu at 3.30–3.89 Å, 4 Ce at 4.23 Å
Al ×2 at 0.0000 0.0000 0.3923; neighbours 1 Cu at 2.39 Å, 4 Al at 2.69 Å, 4 Ce at 3.15 Å
Al ×4 at 0.5000 0.0000 0.2349; neighbours 2 Cu at 2.45 Å, 6 Al at 2.69–2.99 Å, 4 Ce at 3.39 Å
Cu ×2 at 0.5000 0.5000 0.1176; neighbours 5 Al at 2.39–2.45 Å, 5 Ce at 3.30–3.89 Å
Volume 94.7 Å³ per formula unit, formation energy -247 kJ/mol
Same arrangement of atoms: CeNiGa3, NdNiGa3, SmNiGa3, ErNi3Si

---

CeCuAl
Space group P-62m (No. 189), 9 atoms in the conventional cell
Cell: a = 7.025 Å, c = 4.182 Å
Ce ×3 at 0.4229 0.4229 0.0000; neighbours 6 Cu at 2.96–4.05 Å, 6 Al at 3.21–3.32 Å, 6 Ce at 3.64–4.18 Å
Al ×3 at 0.7688 0.7688 0.5000; neighbours 4 Cu at 2.65–2.77 Å, 2 Al at 2.81 Å, 6 Ce at 3.21–3.32 Å
Cu ×2 at 0.6667 0.3333 0.5000; neighbours 3 Al at 2.77 Å, 6 Ce at 2.96 Å
Cu ×1 at 0.0000 0.0000 0.0000; neighbours 6 Al at 2.65 Å, 6 Ce at 2.97–4.05 Å
Volume 59.6 Å³ per formula unit, formation energy -119 kJ/mol
Same arrangement of atoms: UCoSn, PrCuAl, UPtAl

---

CeNi2Cu2Al
Space group Amm2 (No. 38), 12 atoms in the conventional cell
Cell: a = 3.911 Å, b = 5.196 Å, c = 9.003 Å
Ce ×2 at 0.5000 0.5000 0.4971; neighbours 7 Cu at 2.96–3.25 Å, 3 Al at 2.97–3.01 Å, 8 Ni at 3.21–3.29 Å, 2 Ce at 3.91 Å
Al ×2 at 0.5000 0.0000 0.3272; neighbours 4 Ni at 2.45 Å, 5 Cu at 2.51–3.07 Å, 3 Ce at 2.97–3.01 Å
Cu ×2 at 0.5000 0.5000 0.1679; neighbours 2 Cu at 2.46 Å, 4 Ni at 2.46 Å, 3 Ce at 2.96–3.02 Å, 3 Al at 2.97–3.07 Å
Cu ×2 at 0.0000 0.5000 0.0025; neighbours 2 Cu at 2.46 Å, 2 Al at 2.51 Å, 4 Ni at 2.60 Å, 4 Ce at 3.25 Å
Ni ×4 at 0.0000 0.2520 0.2532; neighbours 2 Al at 2.45 Å, 4 Cu at 2.46–2.60 Å, 2 Ni at 2.58–2.62 Å, 4 Ce at 3.21–3.29 Å
Volume 91.5 Å³ per formula unit, formation energy -191 kJ/mol

---

Ce2Fe3Al
Space group R-3m (No. 166), 18 atoms in the conventional cell
Cell: a = 5.266 Å, c = 12.780 Å
Ce ×6 at 0.3333 0.6667 0.7846; neighbours 4 Ce at 3.01–3.29 Å, 9 Fe at 3.03–3.14 Å, 3 Al at 3.10 Å
Al ×3 at 0.3333 0.6667 0.1667; neighbours 6 Fe at 2.62 Å, 6 Ce at 3.10 Å
Fe ×9 at 0.0000 0.5000 0.0000; neighbours 2 Al at 2.62 Å, 4 Fe at 2.63 Å, 6 Ce at 3.03–3.14 Å
Volume 102.3 Å³ per formula unit, formation energy -88 kJ/mol
Same arrangement of atoms: Zr2Fe3Al, Dy2Fe3Ni, Mn2Cu3Al, Er2Fe3Cu


## Relaxed crystal structure (±3 kJ/mol per atom)

Ce3AlFeS7
Space group P6_3 (No. 173), 24 atoms in the conventional cell
Cell: a = 10.044 Å, c = 5.942 Å
Ce ×6 at 0.1393 0.3735 0.2450; neighbours 8 S at 2.83–3.42 Å
Al ×2 at 0.3333 0.6667 0.6651; neighbours 4 S at 2.20–2.24 Å
Fe ×2 at 0.0000 0.0000 0.0250; neighbours 6 S at 2.52–2.57 Å
S ×6 at 0.0887 0.2352 0.7823; neighbours 2 Fe at 2.52–2.57 Å, 4 Ce at 2.87–3.42 Å
S ×6 at 0.4186 0.5176 0.5180; neighbours 1 Al at 2.24 Å, 3 Ce at 2.83–2.97 Å
S ×2 at 0.3333 0.6667 0.0350; neighbours 1 Al at 2.20 Å, 3 Ce at 2.88 Å
Volume 259.5 Å³ per formula unit, formation energy -2243 kJ/mol
Same arrangement of atoms: NiNd3AlS7, CoNd3AlS7, Pr3MnGaS7, La3AlVS7